Relaxed crystal structure (calculated, ±0.7 kcal/mol per atom)

### NiSnF6
Space group R-3 (No. 148), 24 atoms in the conventional cell
Cell: a = 5.070 Å, c = 13.762 Å
Ni ×3 at 0.6667 0.3333 0.8333; neighbours 6 F at 1.99 Å
Sn ×3 at 0.3333 0.6667 0.6667; neighbours 6 F at 1.96 Å
F ×18 at 0.6291 0.9969 0.7489; neighbours 1 Sn at 1.96 Å, 1 Ni at 1.99 Å
Volume 102.1 Å³ per formula unit, formation energy −470 kcal/mol

* * *

Relaxed crystal structures (±3 kJ/mol per atom)

### SrNiF4
Space group Cmc2_1 (No. 36), 24 atoms in the conventional cell
Cell: a = 3.975 Å, b = 14.346 Å, c = 5.567 Å
Sr ×4 at 0.5000 0.8433 0.8748; neighbours 9 F at 2.44–2.90 Å
Ni ×4 at 0.5000 0.5866 0.8199; neighbours 6 F at 1.96–2.02 Å
F ×4 at 0.5000 0.6635 0.1112; neighbours 1 Ni at 1.96 Å, 3 Sr at 2.47–2.90 Å
F ×4 at 0.5000 0.5348 0.4826; neighbours 2 Ni at 1.96–2.02 Å, 2 Sr at 2.71 Å
F ×4 at 0.0000 0.5862 0.8028; neighbours 2 Ni at 1.99 Å, 1 Sr at 2.59 Å
F ×4 at 0.5000 0.7035 0.6247; neighbours 1 Ni at 2.00 Å, 3 Sr at 2.44–2.52 Å
Volume 79.4 Å³ per formula unit, formation energy −1881 kJ/mol

### Tl2NiF4
Space group I4/mmm (No. 139), 14 atoms in the conventional cell
Cell: a = 4.032 Å, c = 13.999 Å
Tl ×4 at 0.0000 0.0000 0.3510; neighbours 9 F at 2.85–2.93 Å
Ni ×2 at 0.0000 0.0000 0.0000; neighbours 6 F at 1.98–2.02 Å
F ×4 at 0.0000 0.0000 0.1414; neighbours 1 Ni at 1.98 Å, 5 Tl at 2.85–2.93 Å
F ×4 at 0.5000 0.0000 0.5000; neighbours 2 Ni at 2.02 Å, 4 Tl at 2.90 Å
Volume 113.8 Å³ per formula unit, formation energy −1334 kJ/mol
Same arrangement of atoms: Na4I2O, Ca2SiO4, Cs2CuF4, Cs2YbH4